Polymorphs of Al4C3 (computed, ±7 meV/atom)

A) P1, 82.2 Å³ per formula unit, energy above the lowest 701 meV/atom
   Al: 4 C at 2.03–2.18 Å, 5 Al at 2.73–2.91 Å
   Al: 2 C at 2.05 Å, 6 Al at 2.53–2.95 Å
   Al: 4 C at 2.04–2.15 Å, 6 Al at 2.74–2.95 Å
   Al: 2 C at 2.03–2.06 Å, 5 Al at 2.53–2.88 Å
   C: 1 C at 1.57 Å, 5 Al at 2.03–2.18 Å
   C: 1 C at 1.58 Å, 4 Al at 2.03–2.15 Å
   C: 2 C at 1.57 Å, 3 Al at 2.05–2.16 Å
B) Cm, 77.2 Å³ per formula unit, energy above the lowest 461 meV/atom
   Al: 5 C at 1.97–2.10 Å, 6 Al at 2.59–2.97 Å
   Al: 4 C at 2.06–2.32 Å, 6 Al at 2.55–2.97 Å
   Al: 5 C at 2.18 Å, 4 Al at 2.59–2.88 Å
   Al: 3 C at 2.02–2.05 Å, 4 Al at 2.55–2.80 Å
   C: 6 Al at 1.97–2.18 Å
   C: 5 Al at 2.03–2.18 Å
   C: 6 Al at 2.05–2.32 Å
C) R-3m, 79.8 Å³ per formula unit, energy above the lowest 0 meV/atom
   Al: 4 C at 1.95–2.16 Å, 6 Al at 2.65–2.96 Å
   Al: 4 C at 1.91–2.16 Å, 6 Al at 2.76–2.96 Å
   C: 5 Al at 1.91–2.16 Å
   C: 6 Al at 2.16 Å